# Crystal structures of MgCo6O2F10 (computed, from a machine-learned potential, ±7 meV/atom)

1) P1, 267.8 Å³ per formula unit, relative energy 133 meV/atom
   Mg: 6 F at 1.96–2.03 Å
   Co: 0 to 2 O at 1.83–1.90 Å, 2 to 6 F at 1.91–2.19 Å
   O: 3 Co at 1.83–1.90 Å
   F: 2 to 3 Co at 1.91–2.19 Å, 0 to 1 Mg at 1.96–2.03 Å

2) P-1, 216.3 Å³ per formula unit, relative energy 64 meV/atom
   Mg: 4 F at 1.91–2.02 Å, 2 O at 2.03 Å
   Co: 0 to 2 O at 1.93–1.98 Å, 4 to 6 F at 1.99–2.32 Å
   O: 3 Co at 1.93–1.98 Å, 1 Mg at 2.03 Å
   F: 0 to 1 Mg at 1.91–2.02 Å, 3 Co at 1.99–2.32 Å

3) P1, 237.0 Å³ per formula unit, relative energy 99 meV/atom
   Mg: 1 O at 1.93 Å, 5 F at 1.94–2.11 Å
   Co: 0 to 2 O at 1.88–1.97 Å, 3 to 6 F at 1.92–2.38 Å
   O: 3 Co at 1.88–1.97 Å, 0 to 1 Mg at 1.93 Å
   F: 0 to 1 Mg at 1.94–2.11 Å, 2 to 3 Co at 1.92–2.38 Å

4) P1, 246.5 Å³ per formula unit, relative energy 80 meV/atom
   Mg: 6 F at 1.93–2.09 Å
   Co: 0 to 2 O at 1.85–1.89 Å, 2 to 6 F at 1.95–2.39 Å
   O: 3 Co at 1.85–1.89 Å
   F: 2 to 3 Co at 1.95–2.39 Å, 0 to 1 Mg at 1.93–2.09 Å

5) Cm, 211.8 Å³ per formula unit, relative energy 0 meV/atom
   Mg: 7 F at 1.98–2.16 Å
   Co: 0 to 2 O at 1.97–2.01 Å, 3 to 7 F at 2.02–2.27 Å
   O: 4 Co at 1.97–2.01 Å
   F: 1 to 4 Co at 2.02–2.27 Å, 0 to 2 Mg at 1.98–2.16 Å

# Crystal structures of MgCo6O8F4 (±3 kcal/mol)

a) P1, 199.7 Å³ per formula unit, energy above the lowest 6.7 kcal/mol
   Mg: 3 F at 1.92–2.00 Å, 3 O at 1.97–2.22 Å
   Co: 3 to 5 O at 1.78–2.02 Å, 0 to 3 F at 1.97–2.17 Å
   O: 3 Co at 1.78–2.02 Å, 0 to 1 Mg at 1.97–2.22 Å
   F: 0 to 1 Mg at 1.92–2.00 Å, 2 to 3 Co at 1.97–2.17 Å

b) P1, 201.1 Å³ per formula unit, energy above the lowest 19.4 kcal/mol
   Mg: 2 F at 1.93–1.99 Å, 4 O at 1.96–2.11 Å
   Co: 3 to 5 O at 1.78–2.18 Å, 0 to 3 F at 1.90–2.18 Å
   O: 2 to 3 Co at 1.78–2.18 Å, 0 to 1 Mg at 1.96–2.11 Å
   F: 2 to 3 Co at 1.90–2.18 Å, 0 to 1 Mg at 1.93–1.99 Å

c) P1, 199.3 Å³ per formula unit, energy above the lowest 5.3 kcal/mol
   Mg: 3 O at 1.97–2.01 Å, 3 F at 1.98–2.03 Å
   Co: 3 to 5 O at 1.76–1.99 Å, 0 to 3 F at 2.00–2.36 Å
   O: 2 to 3 Co at 1.76–1.99 Å, 0 to 1 Mg at 1.97–2.01 Å
   F: 0 to 1 Mg at 1.98–2.03 Å, 2 to 3 Co at 2.00–2.36 Å

d) C2, 192.5 Å³ per formula unit, energy above the lowest 40.7 kcal/mol
   Mg: 2 F at 2.02 Å, 4 O at 2.03–2.06 Å
   Co: 3 to 4 O at 1.78–2.08 Å, 2 F at 1.99–2.30 Å
   O: 2 to 3 Co at 1.78–2.08 Å, 0 to 1 Mg at 2.03–2.06 Å
   F: 3 Co at 1.99–2.30 Å, 0 to 1 Mg at 2.02 Å

e) P1, 191.7 Å³ per formula unit, energy above the lowest 0.0 kcal/mol
   Mg: 1 F at 1.92 Å, 5 O at 1.99–2.20 Å
   Co: 3 to 5 O at 1.77–2.01 Å, 0 to 3 F at 1.91–2.31 Å
   O: 2 to 3 Co at 1.77–2.01 Å, 0 to 1 Mg at 1.99–2.20 Å
   F: 2 to 3 Co at 1.91–2.31 Å, 0 to 1 Mg at 1.92 Å

f) P-1, 193.5 Å³ per formula unit, energy above the lowest 29.3 kcal/mol
   Mg: 4 O at 1.92–2.03 Å, 2 F at 1.98 Å
   Co: 3 to 5 O at 1.83–2.11 Å, 1 to 3 F at 1.98–2.37 Å
   O: 3 Co at 1.83–2.11 Å, 0 to 1 Mg at 1.92–2.03 Å
   F: 0 to 1 Mg at 1.98 Å, 3 Co at 1.98–2.37 Å

g) P1, 205.7 Å³ per formula unit, energy above the lowest 32.4 kcal/mol
   Mg: 3 F at 1.92–2.10 Å, 3 O at 1.94–2.16 Å
   Co: 3 to 5 O at 1.77–2.07 Å, 0 to 3 F at 1.94–2.14 Å
   O: 3 Co at 1.77–2.07 Å, 0 to 1 Mg at 1.94–2.16 Å
   F: 2 Co at 1.94–2.14 Å, 0 to 1 Mg at 1.92–2.10 Å

h) P1, 189.8 Å³ per formula unit, energy above the lowest 6.0 kcal/mol
   Mg: 3 F at 1.92–2.05 Å, 3 O at 1.93–2.03 Å
   Co: 3 to 5 O at 1.78–2.28 Å, 0 to 3 F at 1.92–2.25 Å
   O: 3 Co at 1.78–2.28 Å, 0 to 1 Mg at 1.93–2.03 Å
   F: 0 to 1 Mg at 1.92–2.05 Å, 2 to 3 Co at 1.92–2.25 Å

# Crystal structures of MgCo6O9F3 (±7 meV/atom)

1) P1, 200.3 Å³ per formula unit, energy above the lowest 79 meV/atom; a = 4.931 Å, b = 4.933 Å, c = 8.478 Å, α = 88.7 °, β = 89.2 °, γ = 76.3 °
   Mg: 2 F at 1.92–2.05 Å, 4 O at 1.92–2.15 Å
   Co: 4 to 5 O at 1.79–2.03 Å, 0 to 2 F at 1.90–2.34 Å
   O: 2 to 3 Co at 1.79–2.03 Å, 0 to 1 Mg at 1.92–2.15 Å
   F: 0 to 1 Mg at 1.92–2.05 Å, 2 to 3 Co at 1.90–2.34 Å

2) Amm2, 196.9 Å³ per formula unit, energy above the lowest 77 meV/atom; a = 8.547 Å, b = 6.027 Å, c = 7.645 Å
   Mg: 2 F at 1.86 Å, 2 O at 1.99 Å
   Co: 0 to 2 F at 1.84–2.34 Å, 4 to 5 O at 1.78–2.08 Å
   O: 3 Co at 1.78–2.08 Å, 0 to 1 Mg at 1.99 Å
   F: 2 Co at 1.84–2.34 Å, 0 to 1 Mg at 1.86 Å

3) Pm, 192.6 Å³ per formula unit, energy above the lowest 60 meV/atom; a = 4.819 Å, b = 8.428 Å, c = 4.838 Å, β = 101.4 °
   Mg: 4 O at 1.91–2.10 Å, 2 F at 1.93 Å
   Co: 4 to 5 O at 1.81–1.99 Å, 0 to 2 F at 1.93–2.09 Å
   O: 3 Co at 1.81–1.99 Å, 0 to 1 Mg at 1.91–2.10 Å
   F: 2 Co at 1.93–2.09 Å, 0 to 1 Mg at 1.93 Å

4) P1, 193.0 Å³ per formula unit, energy above the lowest 10 meV/atom; a = 5.490 Å, b = 5.678 Å, c = 6.694 Å, α = 74.0 °, β = 74.4 °, γ = 83.1 °
   Mg: 3 F at 1.92–2.00 Å, 3 O at 1.98–2.06 Å
   Co: 4 to 5 O at 1.78–2.09 Å, 0 to 2 F at 2.01–2.31 Å
   O: 3 Co at 1.78–2.09 Å, 0 to 1 Mg at 1.98–2.06 Å
   F: 1 Mg at 1.92–2.00 Å, 2 Co at 2.01–2.31 Å

5) P1, 192.3 Å³ per formula unit, energy above the lowest 17 meV/atom; a = 5.479 Å, b = 5.704 Å, c = 6.710 Å, α = 71.7 °, β = 75.0 °, γ = 84.0 °
   Mg: 1 F at 1.89 Å, 5 O at 1.97–2.14 Å
   Co: 4 to 5 O at 1.77–2.02 Å, 0 to 2 F at 1.92–2.12 Å
   O: 2 to 3 Co at 1.77–2.02 Å, 0 to 1 Mg at 1.97–2.14 Å
   F: 0 to 1 Mg at 1.89 Å, 2 to 3 Co at 1.92–2.12 Å

6) P1, 189.1 Å³ per formula unit, energy above the lowest 0 meV/atom; a = 5.461 Å, b = 5.655 Å, c = 6.688 Å, α = 70.9 °, β = 76.0 °, γ = 82.8 °
   Mg: 2 F at 1.89–1.91 Å, 4 O at 2.05–2.09 Å
   Co: 4 to 5 O at 1.76–2.04 Å, 0 to 2 F at 1.93–2.24 Å
   O: 2 to 3 Co at 1.76–2.04 Å, 0 to 1 Mg at 2.05–2.09 Å
   F: 2 to 3 Co at 1.93–2.24 Å, 0 to 1 Mg at 1.89–1.91 Å

# Crystal structures of MgCo7O12 (±13 kJ/mol)

A) P1, 190.6 Å³ per formula unit, relative energy 24.3 kJ/mol; a = 4.800 Å, b = 4.885 Å, c = 9.548 Å, α = 84.3 °, β = 77.0 °, γ = 60.9 °
   Mg: 6 O at 1.98–2.14 Å
   Co: 5 to 6 O at 1.80–2.19 Å
   O: 3 to 4 Co at 1.80–2.19 Å, 0 to 1 Mg at 1.98–2.14 Å
B) C2, 191.1 Å³ per formula unit, relative energy 0.0 kJ/mol; a = 4.853 Å, b = 8.465 Å, c = 9.407 Å, β = 98.5 °
   Mg: 6 O at 1.98–2.06 Å
   Co: 6 O at 1.84–2.15 Å
   O: 3 to 4 Co at 1.84–2.15 Å, 0 to 1 Mg at 1.98–2.06 Å
C) P1, 187.5 Å³ per formula unit, relative energy 30.0 kJ/mol; a = 4.815 Å, b = 4.845 Å, c = 9.355 Å, α = 81.0 °, β = 83.4 °, γ = 60.5 °
   Mg: 6 O at 1.97–2.14 Å
   Co: 6 O at 1.79–2.41 Å
   O: 3 to 4 Co at 1.79–2.41 Å, 0 to 1 Mg at 1.97–2.14 Å